Relaxed crystal structures (calculated, machine-learned potential, ±5 kJ/mol per atom)

Ce3Pd4Si4
Space group Immm (No. 71), 22 atoms in the conventional cell
Cell: a = 4.112 Å, b = 4.219 Å, c = 24.493 Å
Ce ×2 at 0.0000 0.5000 0.5000
Ce ×4 at 0.0000 0.0000 0.6469
Si ×4 at 0.0000 0.0000 0.8034
Si ×4 at 0.5000 0.0000 0.5485
Pd ×4 at 0.0000 0.0000 0.9024
Pd ×4 at 0.5000 0.0000 0.7508
Volume 212.5 Å³ per formula unit, formation energy −1061 kJ/mol

---

Tb3SbO7
Space group P-1 (No. 2), 22 atoms in the conventional cell
Cell: a = 6.392 Å, b = 6.426 Å, c = 7.522 Å, α = 73.12 °, β = 89.86 °, γ = 81.97 °
Tb ×2 at 0.2632 0.4663 0.8824
Tb ×2 at 0.2575 0.4777 0.3837
Tb ×2 at 0.4604 0.9952 0.2522
Sb ×1 at 0.0000 0.0000 0.0000
Sb ×1 at 0.0000 0.0000 0.5000
O ×2 at 0.2867 0.0635 0.5158
O ×2 at 0.0754 0.6792 0.0491
O ×2 at 0.2888 0.0648 0.9535
O ×2 at 0.0720 0.6710 0.6094
O ×2 at 0.0942 0.9366 0.2666
O ×2 at 0.4398 0.3541 0.1653
O ×2 at 0.4522 0.3628 0.6565
Volume 146.3 Å³ per formula unit, formation energy −3480 kJ/mol


CePdGa3
Space group I4mm (No. 107), 10 atoms in the conventional cell
Cell: a = 4.256 Å, c = 10.521 Å
Ce ×2 at 0.5000 0.5000 0.4845; neighbours 12 Ga at 3.15–3.48 Å, 5 Pd at 3.36–3.76 Å, 4 Ce at 4.26 Å
Ga ×4 at 0.0000 0.5000 0.2457; neighbours 2 Pd at 2.47 Å, 6 Ga at 2.66–3.01 Å, 4 Ce at 3.29–3.48 Å
Ga ×2 at 0.0000 0.0000 0.3972; neighbours 1 Pd at 2.42 Å, 4 Ga at 2.66 Å, 4 Ce at 3.15 Å
Pd ×2 at 0.5000 0.5000 0.1270; neighbours 5 Ga at 2.42–2.47 Å, 5 Ce at 3.36–3.76 Å
Volume 95.3 Å³ per formula unit, formation energy -398 kJ/mol
Same arrangement of atoms: PrCuAl3, NdCuAl3, PrAuGa3, NdNiGa3

CePdGa6
Space group P4/mmm (No. 123), 8 atoms in the conventional cell
Cell: a = 4.331 Å, c = 7.871 Å
Ce ×1 at 0.0000 0.0000 0.0000; neighbours 16 Ga at 3.28–3.37 Å, 2 Pd at 3.94 Å, 4 Ce at 4.33 Å
Ga ×2 at 0.5000 0.5000 0.1510; neighbours 5 Ga at 2.38–2.58 Å, 4 Ce at 3.28 Å
Ga ×4 at 0.0000 0.5000 0.6716; neighbours 2 Pd at 2.55 Å, 3 Ga at 2.58–2.70 Å, 2 Ce at 3.37 Å
Pd ×1 at 0.0000 0.0000 0.5000; neighbours 8 Ga at 2.55 Å, 2 Ce at 3.94 Å
Volume 147.6 Å³ per formula unit, formation energy -457 kJ/mol

CePdGa3
Space group Cmcm (No. 63), 20 atoms in the conventional cell
Cell: a = 6.317 Å, b = 10.227 Å, c = 5.870 Å
Ce ×4 at 0.0000 0.2660 0.7500; neighbours 12 Ga at 3.11–3.38 Å, 5 Pd at 3.26–3.61 Å, 4 Ce at 4.32 Å
Ga ×4 at 0.0000 0.8344 0.7500; neighbours 1 Pd at 2.45 Å, 4 Ga at 2.63 Å, 4 Ce at 3.11–3.24 Å
Ga ×8 at 0.2174 0.0000 0.0000; neighbours 2 Pd at 2.51 Å, 5 Ga at 2.63–2.93 Å, 4 Ce at 3.33–3.38 Å
Pd ×4 at 0.0000 0.5948 0.7500; neighbours 5 Ga at 2.45–2.51 Å, 5 Ce at 3.26–3.61 Å
Volume 94.8 Å³ per formula unit, formation energy -404 kJ/mol


Crystal structures of CePdSn (±1.9 kJ/mol)

A) Pnma, 68.9 Å³ per formula unit, energy above the lowest 0.0 kJ/mol
   Ce: 6 Pd at 3.10–3.42 Å, 6 Sn at 3.23–3.37 Å, 6 Ce at 3.81–4.68 Å
   Sn: 4 Pd at 2.71–2.89 Å, 6 Ce at 3.23–3.37 Å
   Pd: 4 Sn at 2.71–2.89 Å, 6 Ce at 3.10–3.42 Å

B) P-62m, 67.8 Å³ per formula unit, energy above the lowest 0.9 kJ/mol
   Ce: 5 Pd at 3.07–3.12 Å, 6 Sn at 3.27–3.42 Å, 6 Ce at 3.93–4.13 Å
   Sn: 4 Pd at 2.79–2.88 Å, 2 Sn at 3.26 Å, 6 Ce at 3.27–3.42 Å
   Pd: 3 Sn at 2.88 Å, 6 Ce at 3.07 Å
   Pd: 6 Sn at 2.79 Å, 3 Ce at 3.12 Å


Crystal structures of CePdZn (±7 meV/atom)

a) P-62m, 60.7 Å³ per formula unit, energy above the lowest 5 meV/atom
   Ce: 5 Pd at 2.96–3.00 Å, 6 Zn at 3.20–3.28 Å, 6 Ce at 3.82–3.94 Å
   Zn: 4 Pd at 2.65–2.82 Å, 6 Ce at 3.20–3.28 Å
   Pd: 6 Zn at 2.65 Å, 3 Ce at 3.00 Å
   Pd: 3 Zn at 2.82 Å, 6 Ce at 2.96 Å

b) Pnma, 61.5 Å³ per formula unit, energy above the lowest 0 meV/atom
   Ce: 6 Pd at 2.91–3.84 Å, 6 Zn at 3.11–3.41 Å, 6 Ce at 3.62–4.39 Å
   Zn: 4 Pd at 2.68–2.72 Å, 6 Ce at 3.11–3.41 Å
   Pd: 4 Zn at 2.68–2.72 Å, 6 Ce at 2.91–3.84 Å


Relaxed crystal structure (±0.05 eV per atom)

CePd4Sn
Space group Cmce (No. 64), 96 atoms in the conventional cell
Cell: a = 8.963 Å, b = 23.514 Å, c = 8.225 Å
Ce ×8 at 0.0000 0.8070 0.0744; neighbours 12 Pd at 3.08–3.71 Å, 6 Sn at 3.48–3.61 Å, 3 Ce at 4.64–4.91 Å
Ce ×8 at 0.0000 0.5373 0.2287; neighbours 13 Pd at 2.82–3.35 Å, 2 Sn at 3.73 Å, 5 Ce at 4.15–4.79 Å
Sn ×8 at 0.7500 0.9106 0.2500; neighbours 10 Pd at 2.63–2.99 Å, 4 Ce at 3.61–3.73 Å
Sn ×8 at 0.7500 0.7121 0.2500; neighbours 8 Pd at 2.58–2.96 Å, 4 Ce at 3.48–3.51 Å
Pd ×16 at 0.7270 0.6109 0.0882; neighbours 7 Pd at 2.69–2.96 Å, 2 Sn at 2.73–2.83 Å, 3 Ce at 3.07–3.21 Å
Pd ×16 at 0.6576 0.8014 0.0933; neighbours 3 Sn at 2.60–2.99 Å, 6 Pd at 2.75–3.31 Å, 3 Ce at 3.08–3.23 Å
Pd ×8 at 0.0000 0.9379 0.0800; neighbours 6 Pd at 2.72–3.20 Å, 2 Sn at 2.72 Å, 3 Ce at 2.82–3.08 Å
Pd ×8 at 0.0000 0.9090 0.4180; neighbours 2 Sn at 2.63 Å, 8 Pd at 2.80–3.11 Å, 3 Ce at 2.85–3.71 Å
Pd ×8 at 0.0000 0.6611 0.1933; neighbours 2 Sn at 2.58 Å, 7 Pd at 2.80–2.96 Å, 3 Ce at 2.93–3.57 Å
Pd ×8 at 0.7395 0.0000 0.0000; neighbours 6 Pd at 2.72–3.11 Å, 2 Sn at 2.94 Å, 4 Ce at 2.99–3.35 Å
Volume 108.3 Å³ per formula unit, formation energy −5.08 eV per formula unit


Crystal structures of CePdSb (±1.9 kJ/mol)

A) P6_3/mmc, 72.1 Å³ per formula unit, energy above the lowest 0.6 kJ/mol
   Ce: 6 Sb at 3.31 Å, 6 Pd at 3.31 Å, 8 Ce at 3.99–4.57 Å
   Sb: 3 Pd at 2.64 Å, 6 Ce at 3.31 Å
   Pd: 3 Sb at 2.64 Å, 6 Ce at 3.31 Å

B) P6_3mc, 71.7 Å³ per formula unit, energy above the lowest 0.0 kJ/mol
   Ce: 6 Pd at 3.17–3.44 Å, 6 Sb at 3.24–3.36 Å, 8 Ce at 3.96–4.57 Å
   Sb: 3 Pd at 2.66 Å, 6 Ce at 3.24–3.36 Å
   Pd: 3 Sb at 2.66 Å, 6 Ce at 3.17–3.44 Å

C) P6/mmm, 65.1 Å³ per formula unit, energy above the lowest 169.6 kJ/mol
   Ce: 2 Ce at 2.78–2.93 Å, 6 Pd at 3.27 Å, 6 Sb at 3.30 Å
   Sb: 2 Pd at 2.86 Å, 3 Sb at 2.96 Å, 6 Ce at 3.30 Å
   Pd: 2 Sb at 2.86 Å, 3 Pd at 2.96 Å, 6 Ce at 3.27 Å


Crystal structures of CePdGe

1) C2/m, 61.5 Å³ per formula unit, energy above the lowest 28.2 kJ/mol; a = 10.346 Å, b = 4.430 Å, c = 7.280 Å, β = 132.5 °
   Ce: 6 Pd at 3.02–3.25 Å, 6 Ge at 3.11–3.31 Å, 8 Ce at 3.50–5.00 Å
   Ge: 1 Ge at 2.54 Å, 3 Pd at 2.54–2.89 Å, 6 Ce at 3.11–3.31 Å
   Pd: 3 Ge at 2.54–2.89 Å, 1 Pd at 2.84 Å, 6 Ce at 3.02–3.25 Å

2) Pnma, 60.9 Å³ per formula unit, energy above the lowest 0.0 kJ/mol; a = 21.564 Å, b = 4.442 Å, c = 7.633 Å
   Ce: 6 Pd at 3.00–3.24 Å, 6 Ge at 3.05–3.26 Å, 8 Ce at 3.60–4.95 Å
   Ge: 3 to 4 Pd at 2.56–3.00 Å, 0 to 1 Ge at 2.81 Å, 6 Ce at 3.05–3.26 Å
   Pd: 3 to 4 Ge at 2.56–3.00 Å, 6 Ce at 3.00–3.24 Å, 0 to 1 Pd at 3.11 Å


Relaxed crystal structures (±0.07 eV per atom)

### Ce2PdIn8
Space group P4/mmm (No. 123), 11 atoms in the conventional cell
Cell: a = 4.652 Å, c = 12.111 Å
Ce ×2 at 0.5000 0.5000 0.6909; neighbours 12 In at 3.24–3.29 Å, 1 Pd at 3.74 Å, 5 Ce at 4.62–4.65 Å
In ×4 at 0.0000 0.5000 0.8772; neighbours 2 Pd at 2.76 Å, 7 In at 2.97–3.29 Å, 2 Ce at 3.24 Å
In ×2 at 0.0000 0.0000 0.6932; neighbours 8 In at 3.22–3.30 Å, 4 Ce at 3.29 Å
In ×2 at 0.0000 0.5000 0.5000; neighbours 4 Ce at 3.28 Å, 8 In at 3.29 Å
Pd ×1 at 0.5000 0.5000 0.0000; neighbours 8 In at 2.76 Å, 2 Ce at 3.74 Å
Volume 262.1 Å³ per formula unit, formation energy -6.48 eV per formula unit

### MgThHg2
Space group Fm-3m (No. 225), 16 atoms in the conventional cell
Cell: a = 7.264 Å
Th ×4 at 0.0000 0.5000 0.5000; neighbours 8 Hg at 3.15 Å, 6 Mg at 3.63 Å, 12 Th at 5.14 Å
Mg ×4 at 0.5000 0.5000 0.5000; neighbours 8 Hg at 3.15 Å, 6 Th at 3.63 Å
Hg ×8 at 0.2500 0.7500 0.7500; neighbours 4 Mg at 3.15 Å, 4 Th at 3.15 Å
Volume 95.8 Å³ per formula unit, formation energy -1.63 eV per formula unit

### LiIrRh
Space group F-43m (No. 216), 12 atoms in the conventional cell
Cell: a = 5.447 Å
Li ×4 at 0.0000 0.0000 0.0000; neighbours 4 Rh at 2.36 Å, 4 Ir at 2.36 Å
Ir ×4 at 0.2500 0.7500 0.2500; neighbours 4 Li at 2.36 Å, 6 Rh at 2.72 Å
Rh ×4 at 0.2500 0.2500 0.2500; neighbours 4 Li at 2.36 Å, 6 Ir at 2.72 Å
Volume 40.4 Å³ per formula unit, formation energy 2.27 eV per formula unit

### PuH2
Space group Fm-3m (No. 225), 12 atoms in the conventional cell
Cell: a = 5.290 Å
Pu ×4 at 0.0000 0.0000 0.0000; neighbours 8 H at 2.29 Å
H ×8 at 0.7500 0.7500 0.2500; neighbours 4 Pu at 2.29 Å
Volume 37.0 Å³ per formula unit, formation energy -1.61 eV per formula unit

### Li3MnVP3O12
Space group Pc (No. 7), 80 atoms in the conventional cell
Cell: a = 8.521 Å, b = 8.667 Å, c = 12.146 Å, β = 92.19 °
Li ×2 at 0.0965 0.6282 0.9434; neighbours 4 O at 1.93–2.05 Å
Li ×2 at 0.0080 0.6348 0.2511; neighbours 6 O at 2.02–2.39 Å
Li ×2 at 0.8492 0.3776 0.0628; neighbours 4 O at 1.96–2.16 Å
Li ×2 at 0.3650 0.1361 0.0580; neighbours 4 O at 1.88–2.12 Å
Li ×2 at 0.4883 0.9092 0.2868; neighbours 5 O at 1.99–2.42 Å
Li ×2 at 0.4512 0.1711 0.4951; neighbours 4 O at 1.92–2.18 Å
Mn ×2 at 0.2700 0.5099 0.1378; neighbours 6 O at 1.93–2.14 Å
Mn ×2 at 0.1879 0.9948 0.3540; neighbours 6 O at 2.07–2.40 Å
V ×2 at 0.7801 0.0053 0.1406; neighbours 6 O at 1.93–2.09 Å
V ×2 at 0.7044 0.4963 0.3550; neighbours 6 O at 1.79–1.99 Å
P ×2 at 0.9853 0.3051 0.2488; neighbours 4 O at 1.51–1.57 Å
P ×2 at 0.8312 0.8521 0.3850; neighbours 4 O at 1.50–1.57 Å
P ×2 at 0.6495 0.6503 0.1029; neighbours 4 O at 1.52–1.54 Å
P ×2 at 0.4951 0.2168 0.2434; neighbours 4 O at 1.52–1.56 Å
P ×2 at 0.3348 0.6222 0.3908; neighbours 4 O at 1.51–1.55 Å
P ×2 at 0.1645 0.8708 0.1146; neighbours 4 O at 1.50–1.56 Å
O ×2 at 0.0026 0.9331 0.1324; neighbours 1 P at 1.50 Å, 1 V at 2.00 Å
O ×2 at 0.9182 0.4192 0.3358; neighbours 1 P at 1.57 Å, 1 V at 1.96 Å, 2 Li at 2.01–2.28 Å
O ×2 at 0.8581 0.2062 0.1920; neighbours 1 P at 1.53 Å, 1 V at 1.96 Å, 1 Li at 2.16 Å
O ×2 at 0.7823 0.6822 0.4126; neighbours 1 P at 1.57 Å, 1 V at 1.87 Å, 1 Li at 1.96 Å
O ×2 at 0.7291 0.9146 0.2885; neighbours 1 P at 1.53 Å, 1 V at 2.02 Å, 1 Li at 2.05 Å
O ×2 at 0.7336 0.5630 0.0113; neighbours 1 P at 1.54 Å, 1 V at 1.97 Å, 1 Li at 1.97 Å
O ×2 at 0.7986 0.9416 0.4871; neighbours 1 P at 1.50 Å, 1 V at 1.93 Å
O ×2 at 0.7336 0.5978 0.2105; neighbours 1 P at 1.53 Å, 1 V at 1.99 Å, 1 Li at 2.39 Å
O ×2 at 0.6661 0.8236 0.0815; neighbours 1 P at 1.53 Å, 1 V at 1.97 Å, 1 Li at 2.08 Å
O ×2 at 0.6274 0.3231 0.2931; neighbours 1 P at 1.56 Å, 1 V at 1.79 Å
O ×2 at 0.5593 0.1067 0.1569; neighbours 1 P at 1.54 Å, 2 Li at 2.02–2.42 Å, 1 V at 2.09 Å
O ×2 at 0.4960 0.5523 0.3812; neighbours 1 P at 1.51 Å, 1 V at 1.88 Å
O ×2 at 0.4735 0.6241 0.0991; neighbours 1 P at 1.52 Å, 1 Mn at 2.07 Å, 1 Li at 2.18 Å
O ×2 at 0.4344 0.1264 0.3400; neighbours 1 P at 1.52 Å, 2 Li at 1.92–2.05 Å, 1 Mn at 2.40 Å
O ×2 at 0.3718 0.3124 0.1788; neighbours 1 P at 1.53 Å, 1 Mn at 1.97 Å, 1 Li at 2.12 Å
O ×2 at 0.3542 0.7944 0.4115; neighbours 1 P at 1.52 Å, 2 Li at 1.88–2.17 Å, 1 Mn at 2.33 Å
O ×2 at 0.2364 0.5837 0.2849; neighbours 1 P at 1.54 Å, 1 Mn at 1.93 Å, 1 Li at 2.02 Å
O ×2 at 0.2480 0.9426 0.0163; neighbours 1 P at 1.54 Å, 2 Li at 2.01 Å, 1 Mn at 2.09 Å
O ×2 at 0.2431 0.5446 0.4831; neighbours 1 P at 1.55 Å, 1 Mn at 1.94 Å, 1 Li at 2.00 Å
O ×2 at 0.2763 0.9015 0.2125; neighbours 1 P at 1.52 Å, 1 Li at 1.99 Å, 1 Mn at 2.07 Å
O ×2 at 0.1436 0.6942 0.0925; neighbours 1 P at 1.56 Å, 2 Li at 1.93–2.34 Å, 1 Mn at 1.99 Å
O ×2 at 0.1070 0.2164 0.3167; neighbours 1 P at 1.51 Å, 1 Li at 2.05 Å, 1 Mn at 2.08 Å
O ×2 at 0.0438 0.4074 0.1560; neighbours 1 P at 1.53 Å, 2 Li at 1.99–2.31 Å, 1 Mn at 2.14 Å
O ×2 at 0.0020 0.8386 0.3557; neighbours 1 P at 1.52 Å, 1 Mn at 2.08 Å, 1 Li at 2.18 Å
Volume 224.1 Å³ per formula unit, formation energy -50.63 eV per formula unit

### Cu2TmO4
Space group C2/c (No. 15), 28 atoms in the conventional cell
Cell: a = 7.711 Å, b = 9.500 Å, c = 5.542 Å, β = 133.23 °
Tm ×4 at 0.0000 0.6246 0.2500; neighbours 8 O at 2.32–2.36 Å
Cu ×4 at 0.7500 0.2500 0.0000; neighbours 4 O at 1.83–1.85 Å
Cu ×4 at 0.5000 0.5000 0.0000; neighbours 4 O at 1.93–1.95 Å
O ×8 at 0.6560 0.3196 0.2030; neighbours 2 Cu at 1.83–1.95 Å, 2 Tm at 2.32–2.34 Å
O ×8 at 0.7935 0.5739 0.4072; neighbours 2 Cu at 1.85–1.93 Å, 2 Tm at 2.33–2.36 Å
Volume 74.0 Å³ per formula unit, formation energy -13.58 eV per formula unit

### MgMn6O10F2
Space group P1 (No. 1), 19 atoms in the conventional cell
Cell: a = 2.892 Å, b = 6.237 Å, c = 11.429 Å, α = 77.23 °, β = 87.98 °, γ = 89.78 °
Mg ×1 at 0.9567 0.5064 0.4968; neighbours 2 F at 1.99–2.01 Å, 4 O at 2.03–2.07 Å
Mn ×1 at 0.0145 0.0188 0.9874; neighbours 4 O at 1.81–1.91 Å, 2 F at 1.98–2.04 Å
Mn ×1 at 0.4895 0.1168 0.7039; neighbours 5 O at 1.90–2.03 Å
Mn ×1 at 0.5303 0.5106 0.0044; neighbours 6 O at 1.89–1.99 Å
Mn ×1 at 0.9875 0.4066 0.2889; neighbours 6 O at 1.86–2.00 Å
Mn ×1 at 0.0364 0.6148 0.7266; neighbours 4 O at 1.80–2.02 Å, 2 F at 2.16–2.57 Å
Mn ×1 at 0.4861 0.9138 0.2964; neighbours 4 O at 1.88–1.92 Å, 1 F at 2.06 Å
O ×1 at 0.5147 0.0685 0.8848; neighbours 3 Mn at 1.81–2.03 Å
O ×1 at 0.0261 0.7090 0.9973; neighbours 3 Mn at 1.89–1.91 Å
O ×1 at 0.9932 0.9251 0.6935; neighbours 3 Mn at 1.89 Å
O ×1 at 0.0259 0.3102 0.0146; neighbours 3 Mn at 1.89–1.91 Å
O ×1 at 0.9826 0.7058 0.3261; neighbours 3 Mn at 1.92–2.00 Å, 1 Mg at 2.07 Å
O ×1 at 0.4731 0.3625 0.4100; neighbours 2 Mn at 1.97 Å, 2 Mg at 2.06 Å
O ×1 at 0.5531 0.5554 0.8328; neighbours 3 Mn at 1.80–1.94 Å
O ×1 at 0.5021 0.4675 0.1820; neighbours 3 Mn at 1.88–1.99 Å
O ×1 at 0.9857 0.1071 0.2942; neighbours 3 Mn at 1.86–1.88 Å
O ×1 at 0.9888 0.3323 0.6691; neighbours 3 Mn at 1.95–2.02 Å, 1 Mg at 2.03 Å
F ×1 at 0.4426 0.6719 0.5600; neighbours 2 Mg at 1.99–2.01 Å, 2 Mn at 2.16–2.57 Å
F ×1 at 0.5112 0.9550 0.1126; neighbours 3 Mn at 1.98–2.06 Å
Volume 200.9 Å³ per formula unit, formation energy -40.36 eV per formula unit

### Fe4OF6
Space group C2/c (No. 15), 44 atoms in the conventional cell
Cell: a = 9.778 Å, b = 10.065 Å, c = 5.059 Å, β = 90.18 °
Fe ×8 at 0.1266 0.6170 0.0561; neighbours 1 O at 2.05 Å, 6 F at 2.06–2.42 Å
Fe ×8 at 0.1154 0.8601 0.4695; neighbours 1 O at 1.95 Å, 5 F at 1.97–2.35 Å
O ×4 at 0.0000 0.2530 0.7500; neighbours 4 Fe at 1.95–2.05 Å
F ×8 at 0.2360 0.5327 0.3757; neighbours 3 Fe at 1.97–2.11 Å
F ×4 at 0.0000 0.0330 0.2500; neighbours 4 Fe at 2.11–2.35 Å
F ×8 at 0.2085 0.2698 0.2553; neighbours 4 Fe at 2.06–2.42 Å
F ×4 at 0.0000 0.4593 0.2500; neighbours 4 Fe at 2.12–2.24 Å
Volume 124.5 Å³ per formula unit, formation energy -24.44 eV per formula unit